Crystal structures (calculated, from a machine-learned potential, ±0.05 eV/atom)

### CoH2CO3
Space group R-3 (No. 148), 126 atoms in the conventional cell
Cell: a = 11.583 Å, c = 11.596 Å
Co ×18 at 0.4873 0.8789 0.5804; neighbours 6 O at 2.03–2.14 Å
H ×18 at 0.2691 0.8526 0.5270; neighbours 1 O at 0.97 Å
H ×18 at 0.2009 0.1247 0.6670; neighbours 1 C at 1.10 Å
C ×18 at 0.2249 0.2291 0.6619; neighbours 1 H at 1.10 Å, 2 O at 1.25–1.27 Å
O ×18 at 0.1731 0.2670 0.7385; neighbours 1 C at 1.27 Å, 2 Co at 2.11–2.14 Å
O ×18 at 0.2997 0.2996 0.5826; neighbours 1 C at 1.25 Å, 1 Co at 2.14 Å
O ×18 at 0.2848 0.7935 0.5751; neighbours 1 H at 0.97 Å, 3 Co at 2.03–2.10 Å
Volume 74.9 Å³ per formula unit, formation energy −1.126 eV/atom

### Au4Al
Space group R-3m (No. 166), 15 atoms in the conventional cell
Cell: a = 2.947 Å, c = 32.832 Å
Al ×3 at 0.0000 0.0000 0.0000; neighbours 6 Au at 2.63 Å, 6 Al at 2.95 Å
Au ×6 at 0.3333 0.6667 0.2724; neighbours 3 Al at 2.63 Å, 9 Au at 2.88–2.95 Å
Au ×6 at 0.0000 0.0000 0.2016; neighbours 12 Au at 2.85–2.95 Å
Volume 82.3 Å³ per formula unit, formation energy −0.114 eV/atom
Same arrangement of atoms: RuNi4, Cu4Ga, Pd4Zn, Ag4In

### CoS
Space group P4/nmm (No. 129), 4 atoms in the conventional cell, origin choice 2
Cell: a = 3.608 Å, c = 4.894 Å
Co ×2 at 0.2500 0.7500 0.0000; neighbours 4 S at 2.20 Å, 4 Co at 2.55 Å
S ×2 at 0.7500 0.7500 0.7418; neighbours 4 Co at 2.20 Å
Volume 31.9 Å³ per formula unit, formation energy −0.418 eV/atom
Same arrangement of atoms: CoSe, FeS

Crystal structures (±0.04 eV/atom)

CaV6O11F
Space group P1 (No. 1), 19 atoms in the conventional cell
Cell: a = 5.043 Å, b = 5.314 Å, c = 8.351 Å, α = 87.72 °, β = 88.51 °, γ = 75.05 °
Ca ×1 at 0.1449 0.4359 0.6443; neighbours 8 O at 2.14–3.02 Å
V ×1 at 0.9944 0.0032 0.9946; neighbours 5 O at 1.78–2.13 Å, 1 F at 1.99 Å, 2 V at 2.74–2.87 Å
V ×1 at 0.9562 0.9956 0.6682; neighbours 6 O at 1.95–2.05 Å, 2 V at 2.74–2.76 Å
V ×1 at 0.9973 0.0007 0.3378; neighbours 5 O at 1.69–2.07 Å, 1 F at 1.97 Å, 2 V at 2.76–2.87 Å
V ×1 at 0.5767 0.5946 0.8452; neighbours 5 O at 1.76–2.01 Å
V ×1 at 0.3940 0.3999 0.1626; neighbours 5 O at 1.76–1.97 Å
V ×1 at 0.5796 0.5949 0.4674; neighbours 5 O at 1.91–2.13 Å
O ×1 at 0.1376 0.1493 0.8299; neighbours 2 V at 1.78–1.97 Å, 1 Ca at 2.14 Å
O ×1 at 0.1500 0.1334 0.4787; neighbours 2 V at 1.69–2.05 Å, 1 Ca at 2.16 Å
O ×1 at 0.1816 0.1852 0.1607; neighbours 3 V at 1.76–2.10 Å
O ×1 at 0.2955 0.6793 0.0030; neighbours 3 V at 1.89–1.98 Å
O ×1 at 0.3364 0.7478 0.6707; neighbours 3 V at 1.94–2.13 Å, 1 Ca at 2.14 Å
O ×1 at 0.2768 0.6663 0.3251; neighbours 3 V at 1.91–1.97 Å, 1 Ca at 3.02 Å
O ×1 at 0.6632 0.3039 0.9964; neighbours 3 V at 1.90–1.99 Å
O ×1 at 0.6938 0.3517 0.6631; neighbours 3 V at 2.01–2.04 Å, 2 Ca at 2.43–2.70 Å
O ×1 at 0.6687 0.3000 0.3253; neighbours 3 V at 1.93–1.98 Å
O ×1 at 0.8142 0.7852 0.8413; neighbours 3 V at 1.76–2.13 Å, 1 Ca at 2.73 Å
O ×1 at 0.8283 0.8058 0.5036; neighbours 3 V at 1.92–2.00 Å, 1 Ca at 2.47 Å
F ×1 at 0.8110 0.8534 0.1749; neighbours 2 V at 1.97–1.99 Å
Volume 216.0 Å³ per formula unit, formation energy -2.515 eV/atom

Li2BrO
Space group P4/mmm (No. 123), 4 atoms in the conventional cell
Cell: a = 3.989 Å, c = 3.820 Å
Li ×2 at 0.5000 0.0000 0.5000; neighbours 2 O at 1.99 Å, 4 Br at 2.76 Å
Br ×1 at 0.5000 0.5000 0.0000; neighbours 8 Li at 2.76 Å
O ×1 at 0.0000 0.0000 0.5000; neighbours 4 Li at 1.99 Å
Volume 60.8 Å³ per formula unit, formation energy -1.446 eV/atom

Ce4UO10
Space group I4/mmm (No. 139), 30 atoms in the conventional cell
Cell: a = 3.815 Å, c = 26.989 Å
Ce ×4 at 0.0000 0.0000 0.3993; neighbours 8 O at 2.33–2.35 Å
Ce ×4 at 0.5000 0.5000 0.2998; neighbours 8 O at 2.33 Å
U ×2 at 0.5000 0.5000 0.5000; neighbours 8 O at 2.33 Å
O ×8 at 0.5000 0.0000 0.0495; neighbours 2 U at 2.33 Å, 2 Ce at 2.35 Å
O ×4 at 0.5000 0.0000 0.2500; neighbours 4 Ce at 2.33 Å
O ×8 at 0.0000 0.5000 0.1500; neighbours 4 Ce at 2.33 Å
Volume 196.4 Å³ per formula unit, formation energy -3.815 eV/atom